Relaxed crystal structures (computed, ±1.2 kcal/mol per atom)

Gd4Si2Se3O7
Space group I4_1/amd (No. 141), 128 atoms in the conventional cell, origin choice 2
Cell: a = 11.854 Å, c = 14.043 Å
Gd ×16 at 0.8275 0.4225 0.8750
Gd ×16 at 0.5000 0.9892 0.8336
Si ×16 at 0.6246 0.7500 0.1565
Se ×16 at 0.7500 0.3957 0.2500
Se ×4 at 0.0000 0.2500 0.8750
Se ×4 at 0.5000 0.7500 0.8750
O ×8 at 0.5000 0.7500 0.1073
O ×32 at 0.8796 0.6093 0.9599
O ×16 at 0.2700 0.7500 0.0804
Volume 246.6 Å³ per formula unit, formation energy -1165 kcal/mol

Mg5Si6
Space group C2/m (No. 12), 22 atoms in the conventional cell
Cell: a = 14.980 Å, b = 4.087 Å, c = 6.862 Å, β = 110.29 °
Mg ×2 at 0.0000 0.0000 0.5000
Mg ×4 at 0.8443 0.5000 0.5657
Mg ×4 at 0.9221 0.5000 0.1255
Si ×4 at 0.0579 0.0000 0.1708
Si ×4 at 0.1932 0.0000 0.7601
Si ×4 at 0.2094 0.0000 0.1344
Volume 197.0 Å³ per formula unit, formation energy 14 kcal/mol

CaLa4Ti3RuO15
Space group P1 (No. 1), 24 atoms in the conventional cell
Cell: a = 5.474 Å, b = 5.490 Å, c = 11.038 Å, α = 89.82 °, β = 89.51 °, γ = 60.11 °
Ca ×1 at 0.3282 0.3428 0.9995
La ×1 at 0.6690 0.6611 0.4248
La ×1 at 0.9961 0.9992 0.5761
La ×1 at 0.6567 0.6622 0.7875
La ×1 at 0.9998 0.0025 0.2137
Ti ×1 at 0.3325 0.3413 0.3160
Ti ×1 at 0.3280 0.3368 0.6838
Ti ×1 at 0.6712 0.6675 0.1019
Ru ×1 at 0.9977 0.0013 0.9005
O ×1 at 0.0153 0.5544 0.1942
O ×1 at 0.4848 0.0361 0.1732
O ×1 at 0.5457 0.5154 0.2270
O ×1 at 0.6397 0.2039 0.8117
O ×1 at 0.1655 0.7258 0.7673
O ×1 at 0.1423 0.2265 0.8243
O ×1 at 0.8393 0.2869 0.0307
O ×1 at 0.8492 0.7736 0.9728
O ×1 at 0.3504 0.7717 0.9964
O ×1 at 0.9873 0.5099 0.6056
O ×1 at 0.4613 0.9819 0.6153
O ×1 at 0.5492 0.4413 0.5978
O ×1 at 0.6724 0.0977 0.3901
O ×1 at 0.1956 0.6653 0.4044
O ×1 at 0.1225 0.1950 0.3854
Volume 287.6 Å³ per formula unit, formation energy -1821 kcal/mol